Crystal structures (computed, ±5 kJ/mol per atom)

### Na10Fe4O9
Space group Cm (No. 8), 92 atoms in the conventional cell
Cell: a = 13.333 Å, b = 11.001 Å, c = 8.612 Å, β = 108.06 °
Na ×4; neighbours 5 O at 2.31–3.03 Å
Na ×4; neighbours 4 O at 2.29–2.40 Å
Na ×4; neighbours 6 O at 2.32–2.94 Å
Na ×4; neighbours 5 O at 2.34–2.63 Å
Na ×2; neighbours 5 O at 2.44–2.52 Å
Na ×4; neighbours 4 O at 2.25–2.57 Å
Na ×2; neighbours 4 O at 2.38–2.82 Å
Na ×4; neighbours 5 O at 2.30–2.92 Å
Na ×4; neighbours 4 O at 2.26–2.67 Å
Na ×2; neighbours 4 O at 2.22–2.34 Å
Na ×2; neighbours 4 O at 2.30–2.45 Å
Na ×4; neighbours 5 O at 2.39–2.49 Å
Fe ×2; neighbours 3 O at 1.88 Å
Fe ×2; neighbours 4 O at 1.88–1.91 Å
Fe ×4; neighbours 4 O at 1.96–2.08 Å
Fe ×4; neighbours 4 O at 1.93–2.21 Å
Fe ×2; neighbours 4 O at 1.93–2.21 Å
Fe ×2; neighbours 3 O at 1.90 Å
O ×4; neighbours 1 Fe at 1.90 Å, 6 Na at 2.32–2.49 Å
O ×2; neighbours 2 Fe at 1.88–2.21 Å, 6 Na at 2.39–3.03 Å
O ×4; neighbours 2 Fe at 1.91–2.08 Å, 5 Na at 2.25–2.94 Å
O ×4; neighbours 2 Fe at 1.99–2.17 Å, 6 Na at 2.26–2.92 Å
O ×2; neighbours 1 Fe at 1.91 Å, 6 Na at 2.29–2.67 Å
O ×2; neighbours 2 Fe at 1.96 Å, 5 Na at 2.34–2.82 Å
O ×2; neighbours 2 Fe at 1.97 Å, 5 Na at 2.36–2.60 Å
O ×2; neighbours 1 Fe at 1.88 Å, 6 Na at 2.33–2.49 Å
O ×4; neighbours 2 Fe at 1.96–2.21 Å, 5 Na at 2.22–2.57 Å
O ×4; neighbours 2 Fe at 1.93 Å, 4 Na at 2.26–2.44 Å
O ×2; neighbours 2 Fe at 1.88–2.19 Å, 3 Na at 2.30 Å
O ×4; neighbours 1 Fe at 1.89 Å, 5 Na at 2.29–2.45 Å
Volume 300.2 Å³ per formula unit, formation energy -3324 kJ/mol

### Lu2AgGa
Space group Fm-3m (No. 225), 16 atoms in the conventional cell
Cell: a = 7.008 Å
Lu ×8; neighbours 4 Ag at 3.03 Å, 4 Ga at 3.03 Å, 6 Lu at 3.50 Å
Ga ×4; neighbours 8 Lu at 3.03 Å
Ag ×4; neighbours 8 Lu at 3.03 Å
Volume 86.0 Å³ per formula unit, formation energy -187 kJ/mol

### LiNi2OF3
Space group P-3m1 (No. 164), 14 atoms in the conventional cell
Cell: a = 5.860 Å, c = 4.927 Å
Li ×2; neighbours 1 O at 1.78 Å, 3 F at 1.93 Å
Ni ×3; neighbours 2 O at 1.90 Å, 4 F at 2.15 Å
Ni ×1; neighbours 6 F at 2.05 Å
O ×2; neighbours 1 Li at 1.78 Å, 3 Ni at 1.90 Å
F ×6; neighbours 1 Li at 1.93 Å, 3 Ni at 2.05–2.15 Å
Volume 73.3 Å³ per formula unit, formation energy -1432 kJ/mol

### Li2VO3
Space group C2/m (No. 12), 24 atoms in the conventional cell
Cell: a = 12.417 Å, b = 2.880 Å, c = 5.858 Å, β = 104.38 °
Li ×2; neighbours 6 O at 2.02–2.07 Å
Li ×2; neighbours 6 O at 2.04–2.09 Å
Li ×4; neighbours 6 O at 2.01–2.17 Å
V ×4; neighbours 6 O at 1.72–2.07 Å
O ×4; neighbours 2 V at 1.95 Å, 4 Li at 2.01–2.11 Å
O ×4; neighbours 3 V at 2.01–2.07 Å, 3 Li at 2.09–2.17 Å
O ×4; neighbours 1 V at 1.72 Å, 5 Li at 2.04–2.15 Å
Volume 50.7 Å³ per formula unit, formation energy -1451 kJ/mol

### V2H2Se2O13
Space group P1 (No. 1), 38 atoms in the conventional cell
Cell: a = 5.901 Å, b = 8.963 Å, c = 11.652 Å, α = 99.37 °, β = 101.93 °, γ = 106.29 °
V ×1; neighbours 6 O at 1.58–2.50 Å
V ×1; neighbours 5 O at 1.58–2.05 Å
V ×1; neighbours 5 O at 1.57–1.99 Å
V ×1; neighbours 5 O at 1.58–2.00 Å
H ×1; neighbours 1 O at 0.98 Å
H ×1; neighbours 1 O at 0.98 Å
H ×1; neighbours 1 O at 1.00 Å
H ×1; neighbours 1 O at 0.99 Å
Se ×1; neighbours 3 O at 1.68–1.70 Å
Se ×1; neighbours 3 O at 1.68–1.71 Å
Se ×1; neighbours 3 O at 1.68–1.70 Å
Se ×1; neighbours 3 O at 1.69 Å
O ×1; neighbours 1 Se at 1.70 Å, 1 V at 1.98 Å
O ×1; neighbours 1 Se at 1.71 Å, 1 V at 1.96 Å
O ×1; neighbours 1 Se at 1.70 Å, 1 V at 1.99 Å
O ×1; neighbours 1 Se at 1.70 Å, 1 V at 1.98 Å
O ×1; neighbours 1 Se at 1.68 Å, 1 V at 2.09 Å
O ×1; neighbours 1 Se at 1.68 Å, 1 V at 2.05 Å
O ×1; neighbours 1 Se at 1.69 Å, 1 V at 1.99 Å
O ×1; neighbours 1 Se at 1.70 Å, 1 V at 2.00 Å
O ×1; neighbours 1 Se at 1.70 Å, 1 V at 1.88 Å
O ×1; neighbours 1 Se at 1.71 Å, 1 V at 1.85 Å
O ×1; neighbours 1 Se at 1.68 Å, 1 V at 1.89 Å
O ×1; neighbours 1 Se at 1.69 Å, 1 V at 1.88 Å
O ×1; neighbours 1 H at 0.98 Å, 1 V at 1.75 Å
O ×1; neighbours 1 H at 0.98 Å, 1 V at 1.76 Å
O ×1; neighbours 1 H at 1.00 Å, 1 V at 1.74 Å
O ×1; neighbours 1 H at 0.99 Å, 1 V at 1.74 Å
O ×1; neighbours 1 V at 2.50 Å
O ×1; neighbours 1 O at 1.21 Å
O ×1; neighbours 1 O at 1.26 Å
O ×1; neighbours 1 O at 1.27 Å
O ×1; neighbours 1 V at 1.58 Å
O ×1; neighbours 1 V at 1.58 Å
O ×1; neighbours 1 V at 1.57 Å
O ×1; neighbours 1 V at 1.58 Å
O ×1; neighbours 1 O at 1.21 Å
O ×1; neighbours 2 O at 1.26 Å
Volume 281.3 Å³ per formula unit, formation energy -2102 kJ/mol

### CoCr2O4
Space group Fd-3m (No. 227), 56 atoms in the conventional cell
Cell: a = 8.312 Å
Cr ×16; neighbours 6 O at 1.99 Å
Co ×8; neighbours 4 O at 1.97 Å
O ×32; neighbours 1 Co at 1.97 Å, 3 Cr at 1.99 Å
Volume 71.8 Å³ per formula unit, formation energy -1424 kJ/mol

### Ag13Bi15I64
Space group P1 (No. 1), 92 atoms in the conventional cell
Cell: a = 8.472 Å, b = 8.475 Å, c = 56.582 Å, α = 91.39 °, β = 92.46 °, γ = 119.88 °
Ag: neighbours 6 I at 2.67–3.56 Å
Bi: neighbours 4 to 6 I at 2.81–3.49 Å
I: neighbours 0 to 2 Ag at 2.67–3.56 Å, 0 to 3 Bi at 2.81–3.49 Å
Volume 3514.1 Å³ per formula unit, formation energy -2325 kJ/mol

### LiBa2Cu3TmO7
Space group P1 (No. 1), 14 atoms in the conventional cell
Cell: a = 3.798 Å, b = 3.830 Å, c = 12.424 Å, α = 85.03 °, β = 89.50 °, γ = 89.89 °
Ba ×1; neighbours 9 O at 2.68–3.12 Å
Ba ×1; neighbours 10 O at 2.70–3.63 Å
Li ×1; neighbours 4 O at 1.98–2.28 Å
Tm ×1; neighbours 8 O at 2.32–2.43 Å
Cu ×1; neighbours 5 O at 1.93–2.36 Å
Cu ×1; neighbours 4 O at 1.90–1.92 Å
Cu ×1; neighbours 4 O at 1.93–2.07 Å
O ×1; neighbours 2 Cu at 1.92 Å, 2 Tm at 2.40 Å, 2 Ba at 2.86 Å
O ×1; neighbours 2 Cu at 1.93–2.36 Å, 4 Ba at 2.70–2.75 Å
O ×1; neighbours 2 Cu at 1.94 Å, 2 Tm at 2.32 Å, 2 Ba at 2.95 Å
O ×1; neighbours 2 Cu at 1.90 Å, 2 Tm at 2.43 Å, 2 Ba at 2.83–2.87 Å
O ×1; neighbours 2 Cu at 1.93 Å, 2 Tm at 2.32 Å, 2 Ba at 2.97–3.01 Å
O ×1; neighbours 1 Cu at 2.07 Å, 2 Li at 2.11–2.28 Å, 4 Ba at 2.72–3.12 Å
O ×1; neighbours 2 Cu at 1.96 Å, 2 Li at 1.98–2.00 Å, 3 Ba at 2.68–3.63 Å
Volume 180.0 Å³ per formula unit, formation energy -2824 kJ/mol